Crystal structures (calculated, ±1.2 kcal/mol per atom)

### TmAu4
Space group I4/m (No. 87), 10 atoms in the conventional cell
Cell: a = 6.605 Å, c = 4.141 Å
Tm ×2 at 0.0000 0.0000 0.0000; neighbours 12 Au at 2.95 Å, 2 Tm at 4.14 Å
Au ×8 at 0.0986 0.3016 0.5000; neighbours 9 Au at 2.93–2.96 Å, 3 Tm at 2.95 Å
Volume 90.3 Å³ per formula unit, formation energy -67 kcal/mol
Same arrangement of atoms: HoAu4, ErAu4, LuAg4, MoNi4

---

### Li3Mo3P4O16
Space group P2_1 (No. 4), 52 atoms in the conventional cell
Cell: a = 7.398 Å, b = 7.713 Å, c = 10.676 Å, β = 93.25 °
Li ×2 at 0.8308 0.3751 0.6753; neighbours 5 O at 1.83–2.20 Å
Li ×2 at 0.3495 0.1458 0.9153; neighbours 5 O at 1.90–2.14 Å
Li ×2 at 0.3402 0.1144 0.4462; neighbours 5 O at 1.82–2.42 Å
Mo ×2 at 0.8519 0.3270 0.1768; neighbours 5 O at 2.01–2.12 Å, 1 Mo at 2.51 Å
Mo ×2 at 0.2487 0.5223 0.8705; neighbours 6 O at 2.08–2.12 Å, 1 Mo at 2.51 Å
Mo ×2 at 0.2589 0.4967 0.3741; neighbours 6 O at 2.05–2.20 Å
P ×2 at 0.5713 0.8006 0.8652; neighbours 4 O at 1.52–1.56 Å
P ×2 at 0.5671 0.8064 0.3565; neighbours 4 O at 1.49–1.56 Å
P ×2 at 0.0631 0.6889 0.5916; neighbours 4 O at 1.47–1.60 Å
P ×2 at 0.0643 0.7048 0.1184; neighbours 4 O at 1.51–1.56 Å
O ×2 at 0.7093 0.8464 0.4649; neighbours 1 P at 1.55 Å, 1 Li at 2.07 Å, 1 Mo at 2.08 Å
O ×2 at 0.7055 0.8651 0.9699; neighbours 1 P at 1.54 Å, 1 Mo at 2.10 Å, 1 Li at 2.14 Å
O ×2 at 0.6558 0.7961 0.7390; neighbours 1 P at 1.52 Å, 1 Mo at 2.08 Å, 1 Li at 2.42 Å
O ×2 at 0.5871 0.4313 0.6465; neighbours 1 P at 1.49 Å, 2 Li at 1.82–1.86 Å
O ×2 at 0.6587 0.8095 0.2288; neighbours 1 P at 1.56 Å, 1 Li at 1.99 Å, 1 Mo at 2.09 Å
O ×2 at 0.5995 0.4187 0.1419; neighbours 1 P at 1.56 Å, 1 Li at 1.90 Å, 1 Mo at 2.01 Å
O ×2 at 0.7797 0.1457 0.3039; neighbours 1 P at 1.60 Å, 2 Mo at 2.04–2.09 Å
O ×2 at 0.7975 0.1529 0.7788; neighbours 1 P at 1.51 Å, 1 Mo at 2.05 Å, 1 Li at 2.06 Å
O ×2 at 0.8264 0.2165 0.0025; neighbours 1 P at 1.56 Å, 2 Mo at 2.05–2.12 Å
O ×2 at 0.9141 0.5701 0.0979; neighbours 1 P at 1.53 Å, 1 Li at 2.03 Å, 1 Mo at 2.12 Å
O ×2 at 0.8487 0.2094 0.5308; neighbours 1 P at 1.50 Å, 1 Li at 2.01 Å, 1 Mo at 2.11 Å
O ×2 at 0.9121 0.5643 0.5919; neighbours 1 P at 1.47 Å, 2 Li at 1.83–1.93 Å
O ×2 at 0.9970 0.8853 0.1495; neighbours 1 P at 1.52 Å, 1 Mo at 2.10 Å, 1 Li at 2.20 Å
O ×2 at 0.9936 0.3698 0.3501; neighbours 1 P at 1.59 Å, 2 Mo at 2.10–2.20 Å
O ×2 at 0.5090 0.6197 0.9055; neighbours 1 P at 1.54 Å, 1 Mo at 2.08 Å, 1 Li at 2.14 Å
O ×2 at 0.4898 0.1174 0.6143; neighbours 1 P at 1.55 Å, 1 Li at 2.05 Å, 1 Mo at 2.08 Å
Volume 304.1 Å³ per formula unit, formation energy -1372 kcal/mol

---

### KZr2P3O12
Space group R-3c (No. 167), 108 atoms in the conventional cell
Cell: a = 8.734 Å, c = 23.840 Å
K ×6 at 0.0000 0.0000 0.5000; neighbours 6 O at 2.79 Å
Zr ×12 at 0.0000 0.0000 0.6493; neighbours 6 O at 2.05–2.08 Å
P ×18 at 0.6213 0.6667 0.4167; neighbours 4 O at 1.53 Å
O ×36 at 0.4942 0.1356 0.4285; neighbours 1 P at 1.53 Å, 1 Zr at 2.08 Å, 1 K at 2.79 Å
O ×36 at 0.3739 0.8765 0.3653; neighbours 1 P at 1.53 Å, 1 Zr at 2.05 Å
Volume 262.5 Å³ per formula unit, formation energy -1273 kcal/mol
Same arrangement of atoms: KZr2As3O12, NaHf2P3O12, NaZr2P3O12, KU2P3O12

---

### TmAg3
Space group Pm-3m (No. 221), 4 atoms in the conventional cell
Cell: a = 4.301 Å
Tm ×1 at 0.5000 0.5000 0.5000; neighbours 12 Ag at 3.04 Å, 6 Tm at 4.30 Å
Ag ×3 at 0.5000 0.0000 0.0000; neighbours 4 Tm at 3.04 Å, 8 Ag at 3.04 Å
Volume 79.6 Å³ per formula unit, formation energy -6 kcal/mol
Same arrangement of atoms: CsAc3, TbPd3, CePd3, HfRu3